# Li4Ti3VO8 polymorphs (calculated, from a machine-learned potential, ±2 kcal/mol)

1) R-3m, 143.3 Å³ per formula unit, energy above the lowest 0.0 kcal/mol; a = 5.828 Å, c = 14.620 Å
   Li: 6 O at 2.09–2.14 Å
   Ti: 6 O at 2.02–2.04 Å
   V: 6 O at 2.07 Å
   O: 2 to 3 Ti at 2.02–2.04 Å, 0 to 1 V at 2.07 Å, 3 Li at 2.09–2.14 Å
2) Pm, 139.4 Å³ per formula unit, energy above the lowest 0.5 kcal/mol; a = 5.842 Å, b = 4.134 Å, c = 6.376 Å, β = 115.2 °
   Li: 6 O at 1.96–2.23 Å
   Ti: 6 O at 1.90–2.10 Å, 0 to 2 Ti at 2.88 Å
   V: 6 O at 2.03–2.09 Å
   O: 2 to 4 Li at 1.96–2.23 Å, 1 to 4 Ti at 1.90–2.10 Å, 0 to 2 V at 2.03–2.09 Å

* * *

# MgTiVO4 polymorphs (±5 kJ/mol)

1) C2, 78.7 Å³ per formula unit, energy above the lowest 133.2 kJ/mol
   Mg: 4 O at 1.91–2.02 Å
   Ti: 6 O at 2.00–2.12 Å
   V: 5 O at 1.86–2.16 Å
   O: 1 V at 1.86 Å, 2 Ti at 2.01 Å
   O: 2 V at 1.95–2.16 Å, 1 Ti at 2.00 Å, 1 Mg at 2.02 Å
   O: 2 Mg at 1.91 Å, 2 Ti at 2.12 Å

2) Amm2, 77.9 Å³ per formula unit, energy above the lowest 111.8 kJ/mol
   Mg: 4 O at 1.92–2.01 Å
   Ti: 5 O at 1.84–2.07 Å
   V: 6 O at 1.98–2.08 Å
   O: 1 V at 1.98 Å, 1 Mg at 2.01 Å, 2 Ti at 2.07 Å
   O: 2 Mg at 1.92 Å, 2 V at 2.08 Å
   O: 1 Ti at 1.84 Å, 2 V at 2.01 Å

3) C2, 71.1 Å³ per formula unit, energy above the lowest 0.0 kJ/mol
   Mg: 6 O at 2.05–2.11 Å
   Ti: 6 O at 1.89–2.21 Å, 2 V at 2.84 Å
   V: 6 O at 2.05–2.13 Å, 2 Ti at 2.84 Å
   O: 1 Ti at 1.97 Å, 2 Mg at 2.05–2.06 Å, 2 V at 2.05 Å
   O: 2 Ti at 1.89–2.21 Å, 1 Mg at 2.11 Å, 1 V at 2.13 Å

4) P2/m, 73.4 Å³ per formula unit, energy above the lowest 70.0 kJ/mol
   Mg: 6 O at 1.96–2.05 Å
   Ti: 6 O at 1.97–2.03 Å
   V: 6 O at 2.16–2.24 Å
   O: 1 Mg at 1.96 Å, 2 Ti at 1.97 Å, 1 V at 2.24 Å
   O: 1 Ti at 2.03 Å, 2 Mg at 2.05 Å, 2 V at 2.16 Å

5) I-4m2, 69.7 Å³ per formula unit, energy above the lowest 19.4 kJ/mol
   Mg: 6 O at 2.04–2.16 Å
   Ti: 6 O at 2.02–2.04 Å
   V: 6 O at 2.00–2.04 Å
   O: 1 Ti at 2.02 Å, 2 V at 2.04 Å, 1 Mg at 2.16 Å
   O: 1 V at 2.00 Å, 2 Mg at 2.04 Å, 2 Ti at 2.04 Å